Relaxed crystal structures (computed, ±3 kJ/mol per atom)

### LiMnF4
Space group P2_1/c (No. 14), 24 atoms in the conventional cell
Cell: a = 5.161 Å, b = 7.389 Å, c = 7.487 Å, β = 104.83 °
Li ×4 at 0.9466 0.3101 0.3916
Mn ×2 at 0.5000 0.0000 0.5000
Mn ×2 at 0.5000 0.5000 0.5000
F ×4 at 0.3343 0.2683 0.4747
F ×4 at 0.1634 0.5808 0.3947
F ×4 at 0.7902 0.1006 0.4527
F ×4 at 0.3688 0.9499 0.2444
Volume 69.0 Å³ per formula unit, formation energy -1657 kJ/mol

### LiMnF3
Space group R-3c (No. 167), 30 atoms in the conventional cell
Cell: a = 5.276 Å, c = 14.420 Å
Li ×6 at 0.3333 0.6667 0.4167
Mn ×6 at 0.0000 0.0000 0.5000
F ×18 at 0.6667 0.6769 0.5833
Volume 57.9 Å³ per formula unit, formation energy -1466 kJ/mol
Same arrangement of atoms: LiOsO3

### Li3Mn2F9
Space group Cc (No. 9), 56 atoms in the conventional cell
Cell: a = 5.279 Å, b = 9.266 Å, c = 14.662 Å, β = 91.28 °
Li ×4 at 0.0429 0.0924 0.2509
Li ×4 at 0.8780 0.1367 0.4425
Li ×4 at 0.1211 0.1248 0.0507
Mn ×4 at 0.8820 0.1850 0.8461
Mn ×4 at 0.1074 0.2023 0.6508
F ×4 at 0.7465 0.0381 0.7824
F ×4 at 0.0713 0.2081 0.3530
F ×4 at 0.4083 0.2496 0.0499
F ×4 at 0.2461 0.9443 0.0875
F ×4 at 0.3959 0.8078 0.7254
F ×4 at 0.9463 0.9414 0.4467
F ×4 at 0.5521 0.1804 0.4100
F ×4 at 0.8975 0.1646 0.1435
F ×4 at 0.1927 0.1105 0.7606
Volume 179.3 Å³ per formula unit, formation energy -3880 kJ/mol

### LiMnF4
Space group P2_1/c (No. 14), 12 atoms in the conventional cell
Cell: a = 5.374 Å, b = 4.601 Å, c = 5.662 Å, β = 113.53 °
Li ×2 at 0.5000 0.5000 0.0000
Mn ×2 at 0.0000 0.0000 0.0000
F ×4 at 0.8499 0.2151 0.6400
F ×4 at 0.3261 0.1849 0.1401
Volume 64.2 Å³ per formula unit, formation energy -1690 kJ/mol

### LiMn2F6
Space group P1 (No. 1), 27 atoms in the conventional cell
Cell: a = 4.637 Å, b = 8.549 Å, c = 8.640 Å, α = 61.02 °, β = 89.11 °, γ = 89.53 °
Li ×1 at 0.5297 0.6642 0.6707
Li ×1 at 0.0025 0.9922 0.0041
Li ×1 at 0.4802 0.3313 0.3318
Mn ×1 at 0.9992 0.6537 0.9960
Mn ×1 at 0.4999 0.3143 1.0000
Mn ×1 at 0.0013 0.3513 0.6521
Mn ×1 at 0.4992 0.0026 0.6828
Mn ×1 at 0.4996 0.6821 0.3180
Mn ×1 at 0.0019 0.0018 0.3484
F ×1 at 0.7666 0.8914 0.8920
F ×1 at 0.2850 0.7933 0.7706
F ×1 at 0.7429 0.5460 0.8844
F ×1 at 0.7295 0.8996 0.5719
F ×1 at 0.7532 0.2207 0.8954
F ×1 at 0.2893 0.4318 0.7906
F ×1 at 0.2858 0.7750 0.4389
F ×1 at 0.2429 0.1100 0.7741
F ×1 at 0.7433 0.5692 0.5465
F ×1 at 0.7114 0.2140 0.5666
F ×1 at 0.7501 0.8783 0.2301
F ×1 at 0.2717 0.4701 0.4257
F ×1 at 0.2565 0.1197 0.4529
F ×1 at 0.2323 0.7755 0.1087
F ×1 at 0.7165 0.5610 0.2261
F ×1 at 0.7129 0.2237 0.2083
F ×1 at 0.2712 0.4248 0.1022
F ×1 at 0.2255 0.1022 0.1113
Volume 99.9 Å³ per formula unit, formation energy -2550 kJ/mol

### Li2MnF5
Space group P2_1 (No. 4), 32 atoms in the conventional cell
Cell: a = 5.482 Å, b = 11.254 Å, c = 6.188 Å, β = 99.05 °
Li ×2 at 0.1543 0.3895 0.9931
Li ×2 at 0.3255 0.8361 0.7728
Li ×2 at 0.5572 0.6254 0.6372
Li ×2 at 0.0478 0.6006 0.7046
Mn ×2 at 0.4073 0.1186 0.8840
Mn ×2 at 0.8443 0.8668 0.4868
F ×2 at 0.6609 0.1725 0.1066
F ×2 at 0.8024 0.6167 0.8845
F ×2 at 0.5314 0.9679 0.9247
F ×2 at 0.3249 0.2756 0.8272
F ×2 at 0.9740 0.4276 0.7155
F ×2 at 0.0240 0.9105 0.7913
F ×2 at 0.5898 0.7957 0.6117
F ×2 at 0.9434 0.2406 0.4673
F ×2 at 0.7141 0.5832 0.3986
F ×2 at 0.6831 0.0098 0.4439
Volume 94.3 Å³ per formula unit, formation energy -2246 kJ/mol

### LiMnF3
Space group P-1 (No. 2), 50 atoms in the conventional cell
Cell: a = 6.509 Å, b = 7.912 Å, c = 11.365 Å, α = 73.18 °, β = 85.66 °, γ = 89.73 °
Li ×2 at 0.1918 0.9231 0.6420
Li ×2 at 0.2715 0.7404 0.9083
Li ×2 at 0.5556 0.7079 0.4698
Li ×2 at 0.5470 0.8963 0.1993
Li ×2 at 0.6672 0.4627 0.7712
Mn ×2 at 0.0740 0.8915 0.1347
Mn ×2 at 0.6876 0.8655 0.6643
Mn ×2 at 0.0602 0.7256 0.4472
Mn ×2 at 0.2340 0.4872 0.7091
Mn ×2 at 0.7141 0.7125 0.9903
F ×2 at 0.0374 0.8469 0.9579
F ×2 at 0.0533 0.9816 0.2954
F ×2 at 0.3859 0.9057 0.7544
F ×2 at 0.0640 0.7174 0.6360
F ×2 at 0.4054 0.6813 0.0563
F ×2 at 0.2222 0.5261 0.8819
F ×2 at 0.3489 0.0189 0.1024
F ×2 at 0.3361 0.8708 0.4429
F ×2 at 0.0817 0.6470 0.2743
F ×2 at 0.7813 0.8587 0.4789
F ×2 at 0.7370 0.6658 0.8241
F ×2 at 0.1996 0.4725 0.5272
F ×2 at 0.5073 0.6526 0.6462
F ×2 at 0.2237 0.1981 0.8567
F ×2 at 0.4913 0.3237 0.6882
Volume 55.9 Å³ per formula unit, formation energy -1454 kJ/mol

### Li2MnF4
Space group P2_1/c (No. 14), 56 atoms in the conventional cell
Cell: a = 9.676 Å, b = 7.122 Å, c = 9.907 Å, β = 119.98 °
Li ×4 at 0.6615 0.9566 0.0778
Li ×4 at 0.8674 0.6490 0.4383
Li ×4 at 0.6437 0.5632 0.0346
Li ×4 at 0.8499 0.0074 0.3950
Mn ×4 at 0.9423 0.2743 0.2160
Mn ×4 at 0.5447 0.2099 0.2624
F ×4 at 0.9772 0.0139 0.1262
F ×4 at 0.0256 0.1452 0.4301
F ×4 at 0.7575 0.3741 0.9995
F ×4 at 0.8317 0.8057 0.2638
F ×4 at 0.7307 0.1675 0.2150
F ×4 at 0.4958 0.9107 0.1150
F ×4 at 0.6746 0.7218 0.4431
F ×4 at 0.5534 0.4989 0.1548
Volume 73.9 Å³ per formula unit, formation energy -2056 kJ/mol